## Reaction energies between solids at 0 K (calculated)

3 ScF3 + CsF → CsSc3F10   -22 ± 2 kcal/mol
7 TiO2 + Na2O → Na2Ti7O15   -47 ± 9 kcal/mol
XeF6 + NbF5 → XeNbF11   -8 ± 2 kcal/mol
Na2O + 3 Sb2O5 → 2 NaSb3O8   -102 ± 9 kcal/mol
Li2Se + K2Se → 2 KLiSe   -7 ± 4 kcal/mol
2 RbF + MgF2 → Rb2MgF4   -14 ± 1.2 kcal/mol

* * *

2 B2O3 + Eu2O3 → Eu2B4O9   -189 ± 20 kJ/mol
MgO + SO2 → MgSO3   -94 ± 11 kJ/mol
3 MnTe + Rb2Te → Rb2Mn3Te4   -105 ± 30 kJ/mol
2 BaCl2 + ScCl3 → Ba2ScCl7   7 ± 7 kJ/mol
3 Ta2O5 + Ce2O3 → 2 CeTa3O9   -274 ± 40 kJ/mol
3 RbF + DyF3 → Rb3DyF6   18 ± 7 kJ/mol
B2O3 + 3 CuO → Cu3B2O6   -22 ± 18 kJ/mol
3 HgI2 + 2 CsI → Cs2Hg3I8   -25 ± 9 kJ/mol
PdO + 2 Nd2O3 → PdNd4O7   -38 ± 19 kJ/mol
P2O5 + 3 TeO2 → P2Te3O11   -132 ± 50 kJ/mol

* * *

Ag2Se + Lu2Se3 -> 2 AgLuSe2   −0.07 ± 0.2 eV
AlBr3 + TlBr -> TlAlBr4   −0.51 ± 0.04 eV
3 NaBr + TbBr3 -> Na3TbBr6   −0.29 ± 0.07 eV